# Relaxed crystal structures (calculated, ±3 kJ/mol per atom)

### Na3ScTi3P6O24
Space group P1 (No. 1), 111 atoms in the conventional cell
Cell: a = 8.564 Å, b = 8.608 Å, c = 21.704 Å, α = 89.77 °, β = 89.93 °, γ = 60.18 °
Na: neighbours 6 to 9 O at 2.28–3.05 Å
Sc: neighbours 6 O at 1.97–2.15 Å
Ti: neighbours 6 O at 1.85–2.05 Å
P: neighbours 4 O at 1.50–1.56 Å
O: neighbours 1 P at 1.50–1.56 Å, 0 to 1 Sc at 1.97–2.15 Å, 0 to 2 Na at 2.28–3.05 Å, 0 to 1 Ti at 1.85–2.05 Å
Volume 462.7 Å³ per formula unit, formation energy -10253 kJ/mol

### Na3YScP3O12
Space group P1 (No. 1), 120 atoms in the conventional cell
Cell: a = 9.023 Å, b = 9.025 Å, c = 22.097 Å, α = 89.82 °, β = 89.78 °, γ = 60.11 °
Na: neighbours 5 to 8 O at 2.30–3.04 Å
Y: neighbours 6 to 7 O at 2.14–2.60 Å
Sc: neighbours 6 O at 1.99–2.22 Å
P: neighbours 4 O at 1.52–1.56 Å
O: neighbours 1 P at 1.52–1.56 Å, 0 to 1 Y at 2.14–2.60 Å, 0 to 3 Na at 2.30–3.04 Å, 0 to 1 Sc at 1.99–2.22 Å
Volume 260.0 Å³ per formula unit, formation energy -5826 kJ/mol

### Na4ZnScP3O12
Space group R3c (No. 161), 126 atoms in the conventional cell
Cell: a = 8.992 Å, c = 21.283 Å
Na ×18 at 0.9724 0.6753 0.9134; neighbours 7 O at 2.40–3.02 Å
Na ×6 at 0.6667 0.3333 0.8301; neighbours 6 O at 2.35–2.44 Å
Sc ×6 at 0.6667 0.3333 0.9811; neighbours 6 O at 2.04–2.12 Å
Zn ×6 at 0.6667 0.3333 0.6827; neighbours 6 O at 2.02–2.19 Å
P ×18 at 0.6328 0.6662 0.9182; neighbours 4 O at 1.52–1.55 Å
O ×18 at 0.8740 0.3387 0.6438; neighbours 1 P at 1.52 Å, 1 Zn at 2.02 Å, 1 Na at 2.40 Å
O ×18 at 0.4612 0.3218 0.0262; neighbours 1 P at 1.54 Å, 1 Sc at 2.04 Å, 2 Na at 2.65–3.02 Å
O ×18 at 0.6801 0.1586 0.7509; neighbours 1 P at 1.53 Å, 1 Zn at 2.19 Å, 3 Na at 2.35–2.46 Å
O ×18 at 0.6498 0.5032 0.9161; neighbours 1 P at 1.55 Å, 1 Sc at 2.12 Å, 3 Na at 2.44–2.56 Å
Volume 248.4 Å³ per formula unit, formation energy -5492 kJ/mol
Same arrangement of atoms: Na4GaTaSi3O12, Na4CaInP3O12, Na4CaScP3O12, Na4GaNbSi3O12

### Na3ScZr3P6O24
Space group P1 (No. 1), 111 atoms in the conventional cell
Cell: a = 8.813 Å, b = 8.850 Å, c = 22.419 Å, α = 90.19 °, β = 90.03 °, γ = 119.84 °
Na: neighbours 6 to 8 O at 2.35–2.98 Å
Zr: neighbours 6 O at 2.00–2.13 Å
Sc: neighbours 6 O at 2.00–2.17 Å
P: neighbours 4 O at 1.50–1.56 Å
O: neighbours 1 P at 1.50–1.56 Å, 0 to 1 Sc at 2.00–2.17 Å, 0 to 2 Na at 2.35–2.98 Å, 0 to 1 Zr at 2.00–2.13 Å
Volume 505.5 Å³ per formula unit, formation energy -10821 kJ/mol

---

# Relaxed crystal structures (±0.03 eV per atom)

Na3Sn4SiP5O24
Space group P1 (No. 1), 111 atoms in the conventional cell
Cell: a = 8.656 Å, b = 8.666 Å, c = 22.143 Å, α = 89.99 °, β = 89.93 °, γ = 60.14 °
Na: neighbours 6 to 8 O at 2.26–2.93 Å
Si: neighbours 4 O at 1.59–1.63 Å
Sn: neighbours 6 O at 1.93–2.09 Å
P: neighbours 4 O at 1.51–1.54 Å
O: neighbours 0 to 1 P at 1.51–1.54 Å, 1 Sn at 1.93–2.09 Å, 0 to 2 Na at 2.26–2.93 Å, 0 to 1 Si at 1.59–1.63 Å
Volume 480.2 Å³ per formula unit, formation energy -89.72 eV per formula unit

Na7Sn4Si5PO24
Space group P1 (No. 1), 123 atoms in the conventional cell
Cell: a = 8.949 Å, b = 8.955 Å, c = 21.844 Å, α = 89.91 °, β = 89.81 °, γ = 60.05 °
Na: neighbours 6 to 8 O at 2.35–3.05 Å
Si: neighbours 4 O at 1.60–1.64 Å
Sn: neighbours 6 O at 1.96–2.18 Å
P: neighbours 4 O at 1.52–1.54 Å
O: neighbours 0 to 1 Si at 1.60–1.64 Å, 1 Sn at 1.96–2.18 Å, 0 to 3 Na at 2.35–3.05 Å, 0 to 1 P at 1.52–1.54 Å
Volume 505.6 Å³ per formula unit, formation energy -104.17 eV per formula unit